Relaxed crystal structures (calculated, ±1.2 kcal/mol per atom)

K3Cu3P2
Space group R-3m (No. 166), 24 atoms in the conventional cell
Cell: a = 5.659 Å, c = 19.825 Å
K ×6 at 0.6667 0.3333 0.2412; neighbours 4 P at 3.23–3.28 Å, 6 Cu at 3.37 Å, 7 K at 3.59–4.41 Å
K ×3 at 0.3333 0.6667 0.1667; neighbours 6 K at 3.59 Å, 6 Cu at 3.69 Å, 6 P at 3.71 Å
Cu ×9 at 0.5000 0.5000 0.0000; neighbours 2 P at 2.25 Å, 4 Cu at 2.83 Å, 6 K at 3.37–3.69 Å
P ×6 at 0.0000 0.0000 0.2550; neighbours 3 Cu at 2.25 Å, 7 K at 3.23–3.71 Å
Volume 183.3 Å³ per formula unit, formation energy -73 kcal/mol
Same arrangement of atoms: Rb3Au3Sb2, K3Ag3As2, K3Cu3As2

---

K2CuP3S9
Space group P2_1/c (No. 14), 60 atoms in the conventional cell
Cell: a = 6.791 Å, b = 23.348 Å, c = 10.618 Å, β = 118.56 °
K ×4 at 0.0061 0.5452 0.7397; neighbours 9 S at 3.26–3.73 Å
K ×4 at 0.7025 0.8069 0.3719; neighbours 9 S at 3.19–3.95 Å
Cu ×4 at 0.7573 0.8915 0.6901; neighbours 4 S at 2.29–2.32 Å
P ×4 at 0.2194 0.5975 0.1566; neighbours 4 S at 1.99–2.12 Å
P ×4 at 0.2500 0.8995 0.9925; neighbours 4 S at 1.97–2.13 Å
P ×4 at 0.9024 0.2767 0.7184; neighbours 4 S at 1.96–2.13 Å
S ×4 at 0.5337 0.4220 0.3098; neighbours 1 P at 1.97 Å, 3 K at 3.25–3.53 Å
S ×4 at 0.2289 0.2933 0.8076; neighbours 1 P at 1.99 Å, 1 Cu at 2.30 Å, 2 K at 3.19–3.22 Å
S ×4 at 0.9364 0.9253 0.9213; neighbours 1 P at 1.98 Å, 1 Cu at 2.30 Å, 2 K at 3.26–3.40 Å
S ×4 at 0.4029 0.5713 0.0678; neighbours 1 P at 1.99 Å, 1 Cu at 2.29 Å, 1 K at 3.28 Å
S ×4 at 0.2469 0.8120 0.6627; neighbours 2 P at 2.12 Å, 2 K at 3.51–3.95 Å
S ×4 at 0.7122 0.1902 0.0088; neighbours 2 P at 2.11 Å, 1 K at 3.66 Å
S ×4 at 0.6049 0.4331 0.6304; neighbours 2 P at 2.11 Å, 1 K at 3.55 Å
S ×4 at 0.9041 0.5705 0.0508; neighbours 1 P at 1.99 Å, 1 Cu at 2.32 Å, 3 K at 3.35–3.73 Å
S ×4 at 0.1801 0.6954 0.8048; neighbours 1 P at 1.96 Å, 3 K at 3.27–3.66 Å
Volume 369.7 Å³ per formula unit, formation energy -226 kcal/mol


Relaxed crystal structure (±0.03 eV per atom)

### K3CuP2S7
Space group P2_1/c (No. 14), 52 atoms in the conventional cell
Cell: a = 15.045 Å, b = 6.653 Å, c = 12.966 Å, β = 98.97 °
K ×4 at 0.5284 0.7795 0.9028
K ×4 at 0.6973 0.2373 0.8163
K ×4 at 0.9292 0.6488 0.8427
Cu ×4 at 0.1964 0.5244 0.4346
P ×4 at 0.3538 0.2613 0.3323
P ×4 at 0.1613 0.0030 0.3876
S ×4 at 0.3063 0.4789 0.9178
S ×4 at 0.5139 0.8087 0.6481
S ×4 at 0.1020 0.2669 0.4156
S ×4 at 0.2915 0.2659 0.1852
S ×4 at 0.6611 0.0236 0.0907
S ×4 at 0.8825 0.3950 0.2545
S ×4 at 0.8607 0.1954 0.4999
Volume 320.5 Å³ per formula unit, formation energy -11.70 eV per formula unit